Reactions of solids, 0 K (computed)

2 NaCl + BaI2 -> 2 NaI + BaCl2   -0.09 ± 0.05 eV
3 K2O + 2 GaF3 -> 6 KF + Ga2O3   -12.30 ± 0.3 eV
Li2Te + Ag2S -> Li2S + Ag2Te   -1.06 ± 0.18 eV

* * *

4 NaF + ZrI4 → 4 NaI + ZrF4
Formation energies (eV): NaF -5.97; ZrI4 -5.16; NaI -3.00; ZrF4 -19.89.
ΔE = 4×(-3.00) + 1×(-19.89) − 4×(-5.97) − 1×(-5.16) = -2.85 ± 0.09 eV

3 Ag2O + 2 LaCl3 → 6 AgCl + La2O3
Formation energies (eV): Ag2O -0.361; LaCl3 -11.148; AgCl -1.321; La2O3 -18.572.
ΔE = 6×(-1.321) + 1×(-18.572) − 3×(-0.361) − 2×(-11.148) ≈ -3.12 ± 0.3 eV

K2O + CaS → K2S + CaO
Formation energies (eV): K2O -3.628; CaS -4.925; K2S -3.761; CaO -6.584.
ΔE = 1×(-3.761) + 1×(-6.584) − 1×(-3.628) − 1×(-4.925) ≈ -1.79 ± 0.11 eV

3 BeS + Ca3N2 → Be3N2 + 3 CaS
Formation energies (eV): BeS -2.6708; Ca3N2 -4.2157; Be3N2 -6.2289; CaS -4.9252.
ΔE = 1×(-6.2289) + 3×(-4.9252) − 3×(-2.6708) − 1×(-4.2157) ≈ -8.78 ± 0.4 eV

3 K2S + 2 NdF3 → 6 KF + Nd2S3
Formation energies (eV): K2S -3.761; NdF3 -17.610; KF -5.888; Nd2S3 -12.107.
ΔE = 6×(-5.888) + 1×(-12.107) − 3×(-3.761) − 2×(-17.610) ≈ -0.93 ± 0.4 eV

3 CaBr2 + Sc2Se3 → 3 CaSe + 2 ScBr3
Formation energies (eV): CaBr2 -6.963; Sc2Se3 -9.849; CaSe -4.628; ScBr3 -7.370.
ΔE = 3×(-4.628) + 2×(-7.370) − 3×(-6.963) − 1×(-9.849) ≈ 2.11 ± 0.4 eV

3 BeTe + Ga2O3 → 3 BeO + Ga2Te3
Formation energies (eV): BeTe -1.117020; Ga2O3 -11.388450; BeO -6.330060; Ga2Te3 -2.044300.
ΔE = 3×(-6.330060) + 1×(-2.044300) − 3×(-1.117020) − 1×(-11.388450) ≈ -6.29 ± 0.3 eV

4 ScN + 3 ZrSe2 → 2 Sc2Se3 + Zr3N4
Formation energies (eV): ScN -4.271; ZrSe2 -4.563; Sc2Se3 -9.849; Zr3N4 -11.784.
ΔE = 2×(-9.849) + 1×(-11.784) − 4×(-4.271) − 3×(-4.563) ≈ -0.71 ± 0.6 eV